## Relaxed crystal structures (calculated, ±5 kJ/mol per atom)

### RbMg6Cr
Space group Pm (No. 6), 8 atoms in the conventional cell
Cell: a = 5.773 Å, b = 4.987 Å, c = 7.763 Å, β = 92.01 °
Rb ×1 at 0.1602 0.5000 0.4824; neighbours 14 Mg at 3.58–4.49 Å, 2 Cr at 3.78 Å, 2 Rb at 4.99 Å
Mg ×1 at 0.1869 0.5000 0.0041; neighbours 2 Cr at 3.03 Å, 8 Mg at 3.06–3.48 Å, 2 Rb at 3.72–4.05 Å
Mg ×1 at 0.6553 0.5000 0.2010; neighbours 2 Cr at 2.92 Å, 7 Mg at 3.06–3.48 Å, 2 Rb at 3.58–3.66 Å
Mg ×1 at 0.6874 0.5000 0.8004; neighbours 9 Mg at 3.11–3.46 Å, 2 Rb at 3.74–3.85 Å
Mg ×1 at 0.3672 0.0000 0.8124; neighbours 1 Cr at 2.76 Å, 7 Mg at 3.07–3.42 Å, 2 Rb at 3.74 Å
Mg ×1 at 0.8853 0.0000 0.0402; neighbours 2 Cr at 3.03–3.08 Å, 8 Mg at 3.06–3.42 Å, 2 Rb at 4.49 Å
Mg ×1 at 0.6618 0.0000 0.4915; neighbours 1 Cr at 2.90 Å, 5 Mg at 3.07–3.46 Å, 4 Rb at 3.81 Å
Cr ×1 at 0.3958 0.0000 0.1680; neighbours 8 Mg at 2.76–3.08 Å, 2 Rb at 3.78 Å
Volume 223.4 Å³ per formula unit, formation energy 239 kJ/mol

---

### LiBa4W2N7
Space group P2/c (No. 13), 56 atoms in the conventional cell
Cell: a = 10.389 Å, b = 6.439 Å, c = 17.153 Å, β = 117.33 °
Ba ×2 at 0.5000 0.3055 0.7500; neighbours 8 N at 2.70–3.54 Å
Ba ×4 at 0.1966 0.8512 0.6206; neighbours 7 N at 2.89–3.11 Å
Ba ×4 at 0.2424 0.2802 0.4826; neighbours 7 N at 2.71–3.58 Å
Ba ×4 at 0.3446 0.7733 0.4227; neighbours 7 N at 2.74–3.18 Å
Ba ×2 at 0.0000 0.9915 0.2500; neighbours 8 N at 2.68–3.40 Å
Li ×4 at 0.1381 0.5329 0.7602; neighbours 4 N at 1.95–2.42 Å
W ×4 at 0.9811 0.3296 0.9010; neighbours 4 N at 1.83–1.96 Å
W ×4 at 0.5465 0.2295 0.1532; neighbours 4 N at 1.85–1.93 Å
N ×4 at 0.5207 0.5281 0.9102; neighbours 1 W at 1.85 Å, 4 Ba at 2.74–3.02 Å
N ×4 at 0.7438 0.1855 0.1917; neighbours 1 W at 1.86 Å, 1 Li at 2.13 Å, 4 Ba at 2.68–3.18 Å
N ×4 at 0.0729 0.5306 0.3476; neighbours 1 W at 1.83 Å, 2 Li at 1.95–2.16 Å, 3 Ba at 2.71–3.32 Å
N ×4 at 0.9274 0.0735 0.5662; neighbours 1 W at 1.86 Å, 5 Ba at 2.76–3.08 Å
N ×4 at 0.2084 0.2842 0.6812; neighbours 1 W at 1.84 Å, 1 Li at 2.42 Å, 4 Ba at 2.70–3.58 Å
N ×2 at 0.0000 0.5000 0.0000; neighbours 2 W at 1.96 Å, 4 Ba at 3.02–3.11 Å
N ×2 at 0.5000 0.7557 0.7500; neighbours 2 W at 1.93 Å, 4 Ba at 2.90–3.54 Å
N ×4 at 0.4413 0.0124 0.0819; neighbours 1 W at 1.85 Å, 5 Ba at 2.74–3.36 Å
Volume 254.9 Å³ per formula unit, formation energy -1269 kJ/mol

---

### CsSnI3
Space group Pnma (No. 62), 20 atoms in the conventional cell
Cell: a = 10.254 Å, b = 4.694 Å, c = 17.535 Å
Cs ×4 at 0.5855 0.2500 0.1686; neighbours 9 I at 3.84–4.00 Å
Sn ×4 at 0.8455 0.2500 0.9377; neighbours 6 I at 2.96–3.43 Å
I ×4 at 0.5333 0.7500 0.6199; neighbours 3 Sn at 3.20–3.43 Å, 2 Cs at 3.90–4.00 Å
I ×4 at 0.7961 0.7500 0.2906; neighbours 1 Sn at 2.96 Å, 4 Cs at 3.84 Å
I ×4 at 0.6656 0.7500 0.9991; neighbours 2 Sn at 3.17 Å, 3 Cs at 3.88–3.91 Å
Volume 211.0 Å³ per formula unit, formation energy -515 kJ/mol


## Relaxed crystal structure (±4 kJ/mol per atom)

### K4UC2Se2O15
Space group P2_1/c (No. 14), 96 atoms in the conventional cell
Cell: a = 14.600 Å, b = 7.231 Å, c = 17.244 Å, β = 123.60 °
K ×4 at 0.1317 0.8605 0.5097; neighbours 9 O at 2.68–3.15 Å
K ×4 at 0.6445 0.4766 0.4264; neighbours 8 O at 2.68–3.52 Å
K ×4 at 0.4975 0.4940 0.8490; neighbours 7 O at 2.70–3.00 Å
K ×4 at 0.8749 0.4210 0.7042; neighbours 8 O at 2.68–3.02 Å
U ×4 at 0.1707 0.3389 0.6962; neighbours 7 O at 1.79–2.40 Å
C ×4 at 0.2921 0.3568 0.9219; neighbours 2 O at 1.23–1.28 Å, 1 C at 1.54 Å
C ×4 at 0.2443 0.5528 0.8879; neighbours 2 O at 1.23–1.28 Å, 1 C at 1.54 Å
Se ×4 at 0.3535 0.9428 0.7469; neighbours 4 O at 1.62–1.68 Å
Se ×4 at 0.9447 0.6740 0.5586; neighbours 4 O at 1.62–1.66 Å
O ×4 at 0.2868 0.4288 0.6996; neighbours 1 U at 1.79 Å, 2 K at 2.75–2.93 Å
O ×4 at 0.0508 0.2489 0.6878; neighbours 1 U at 1.80 Å, 3 K at 2.83–3.05 Å
O ×4 at 0.3881 0.8067 0.8337; neighbours 1 Se at 1.62 Å, 2 K at 2.70–3.52 Å
O ×4 at 0.3386 0.8312 0.6584; neighbours 1 Se at 1.63 Å, 3 K at 2.68–2.75 Å
O ×4 at 0.2298 0.0350 0.7082; neighbours 1 Se at 1.68 Å, 1 U at 2.33 Å, 2 K at 2.80–3.15 Å
O ×4 at 0.4437 0.1079 0.7771; neighbours 1 Se at 1.63 Å, 3 K at 2.69–2.98 Å
O ×4 at 0.8633 0.5041 0.5415; neighbours 1 Se at 1.62 Å, 3 K at 2.68–2.79 Å
O ×4 at 0.9447 0.8347 0.6238; neighbours 1 Se at 1.62 Å, 2 K at 2.73–2.93 Å
O ×4 at 0.9114 0.7732 0.4597; neighbours 1 Se at 1.66 Å, 1 U at 2.40 Å, 2 K at 2.84–2.90 Å
O ×4 at 0.0713 0.5970 0.6034; neighbours 1 Se at 1.66 Å, 1 U at 2.36 Å, 1 K at 2.93 Å
O ×4 at 0.2769 0.2504 0.8565; neighbours 1 C at 1.28 Å, 1 U at 2.39 Å, 1 K at 3.02 Å
O ×4 at 0.1849 0.5686 0.7995; neighbours 1 C at 1.28 Å, 1 U at 2.36 Å, 1 K at 2.68 Å
O ×4 at 0.3390 0.3167 0.0047; neighbours 1 C at 1.23 Å, 2 K at 2.68 Å
O ×4 at 0.2632 0.6771 0.9440; neighbours 1 C at 1.23 Å, 3 K at 2.73–2.86 Å
O ×4 at 0.5290 0.2767 0.4940; neighbours 2 K at 2.91–3.00 Å
Volume 379.1 Å³ per formula unit, formation energy -3874 kJ/mol